## Lowest-energy products of mixtures of solids, 0 K (computed, from a machine-learned potential)

7 Tb2O3 + 3 PdO ⟶ 3 Pd + 2 Tb7O12   -41 ± 18 kcal/mol
RuTe2 + Na2Te: no products of lower energy found
CeN + PmN: no products of lower energy found
3 OsTe2 + 4 Ce ⟶ 3 Os + 2 Ce2Te3   -372 ± 11 kcal/mol
Rb2Se + Bi: no products of lower energy found
DyN + SmN: no products of lower energy found
PrI3 + GaI3: no products of lower energy found
Tc2O7 + 3 Na2O ⟶ 2 Na2O2 + 2 NaTcO3   -75 ± 7 kcal/mol